# Crystal structure (computed, machine-learned potential, ±4 kJ/mol per atom)

ThN4O16
Space group P2_1/c (No. 14), 84 atoms in the conventional cell
Cell: a = 8.833 Å, b = 15.383 Å, c = 10.745 Å, β = 121.00 °
Th ×4 at 0.8589 0.6007 0.8311; neighbours 10 O at 2.42–2.92 Å
N ×4 at 0.6170 0.7360 0.7995; neighbours 3 O at 1.19–1.29 Å
N ×4 at 0.5300 0.5064 0.6812; neighbours 3 O at 1.19–1.29 Å
N ×4 at 0.0244 0.4351 0.8013; neighbours 3 O at 1.19–1.32 Å
N ×4 at 0.1431 0.7264 0.9575; neighbours 3 O at 1.19–1.29 Å
O ×4 at 0.9324 0.6261 0.5178; neighbours 1 O at 1.21 Å
O ×4 at 0.4306 0.5977 0.9855; neighbours 1 O at 1.21 Å
O ×4 at 0.3543 0.5572 0.8734; neighbours 1 O at 1.21 Å
O ×4 at 0.8368 0.6506 0.5600; neighbours 1 O at 1.21 Å, 1 Th at 2.92 Å
O ×4 at 0.7093 0.7391 0.7377; neighbours 1 N at 1.29 Å, 1 Th at 2.43 Å
O ×4 at 0.6534 0.6701 0.8848; neighbours 1 N at 1.29 Å, 1 Th at 2.42 Å
O ×4 at 0.5097 0.7891 0.7808; neighbours 1 N at 1.19 Å
O ×4 at 0.5677 0.5690 0.6219; neighbours 1 N at 1.29 Å, 1 Th at 2.44 Å
O ×4 at 0.6613 0.4811 0.8038; neighbours 1 N at 1.29 Å, 1 Th at 2.45 Å
O ×4 at 0.3861 0.4761 0.6285; neighbours 1 N at 1.19 Å
O ×4 at 0.9348 0.4871 0.6986; neighbours 1 N at 1.26 Å, 1 Th at 2.55 Å
O ×4 at 0.0568 0.4655 0.9281; neighbours 1 N at 1.32 Å, 2 Th at 2.51–2.57 Å
O ×4 at 0.0770 0.3662 0.7911; neighbours 1 N at 1.19 Å
O ×4 at 0.0905 0.6881 0.8349; neighbours 1 N at 1.29 Å, 1 Th at 2.43 Å
O ×4 at 0.0691 0.6973 0.0260; neighbours 1 N at 1.29 Å, 1 Th at 2.46 Å
O ×4 at 0.2481 0.7839 0.0016; neighbours 1 N at 1.19 Å
Volume 312.9 Å³ per formula unit, formation energy -1428 kJ/mol


# Bond lengths by coordination number

| bond | neighbours | average length, median (Å) | average length, middle 80% (Å) | crystals | example |
| --- | --- | --- | --- | --- | --- |
| Th(IV)–N | 6 | 2.48 | 2.46–2.53 | 4 | Th3N4 |


Th–N: neighbours 6; average length, median 2.52 Å; average length, middle 80% 2.46–2.56 Å; crystals 13; example PrThN2. U–N: neighbours 6; average length, median 2.41 Å; average length, middle 80% 2.28–2.46 Å; crystals 22; example HfUN2. Pu–N: neighbours 6; average length, median 2.46 Å; average length, middle 80% 2.44–2.50 Å; crystals 4; example PuUN2.


| bond | neighbours | average length, median (Å) | average length, middle 80% (Å) | crystals | example |
| --- | --- | --- | --- | --- | --- |
| Th(III)–N | 6 | 2.52 | 2.51–2.57 | 4 | GdThN2 |